Crystal structure (computed, from a machine-learned potential, ±0.03 eV per atom)

### RbMgFeMo2O8
Space group P3 (No. 143), 13 atoms in the conventional cell
Cell: a = 5.720 Å, c = 10.370 Å
Rb ×1 at 0.6667 0.3333 0.6318; neighbours 6 O at 2.96–3.31 Å
Mg ×1 at 0.6667 0.3333 0.2409; neighbours 3 O at 2.02 Å
Fe ×1 at 0.6667 0.3333 0.9730; neighbours 6 O at 2.02–2.20 Å
Mo ×1 at 0.3333 0.6667 0.8149; neighbours 4 O at 1.74–1.77 Å
Mo ×1 at 0.0000 0.0000 0.1678; neighbours 4 O at 1.70–1.80 Å
O ×3 at 0.8533 0.6526 0.1199; neighbours 1 Mo at 1.80 Å, 1 Mg at 2.02 Å, 1 Fe at 2.20 Å
O ×3 at 0.4372 0.0000 0.8665; neighbours 1 Mo at 1.77 Å, 1 Fe at 2.02 Å, 1 Rb at 2.96 Å
O ×1 at 0.0000 0.0000 0.3321; neighbours 1 Mo at 1.70 Å
O ×1 at 0.3333 0.6667 0.6469; neighbours 1 Mo at 1.74 Å, 3 Rb at 3.31 Å
Volume 293.9 Å³ per formula unit, formation energy -24.01 eV per formula unit


Crystal structures (±5 kJ/mol per atom)

NaMg6Fe
Space group Cmmm (No. 65), 32 atoms in the conventional cell
Cell: a = 14.837 Å, b = 14.845 Å, c = 3.214 Å
Na ×4 at 0.7508 0.5000 0.5000
Mg ×4 at 0.2500 0.7500 0.5000
Mg ×2 at 0.0000 0.0000 0.5000
Mg ×8 at 0.8941 0.3564 0.0000
Mg ×8 at 0.6065 0.6426 0.0000
Mg ×2 at 0.0000 0.5000 0.5000
Fe ×4 at 0.0000 0.7509 0.5000
Volume 177.0 Å³ per formula unit, formation energy 116 kJ/mol

NaMgFeO2
Space group I4mm (No. 107), 10 atoms in the conventional cell
Cell: a = 3.141 Å, c = 11.888 Å
Na ×2 at 0.0000 0.0000 0.2418
Mg ×2 at 0.5000 0.5000 0.0733
Fe ×2 at 0.5000 0.5000 0.3936
O ×2 at 0.0000 0.0000 0.0508
O ×2 at 0.5000 0.5000 0.2406
Volume 58.6 Å³ per formula unit, formation energy -836 kJ/mol

NaMg14FeO16
Space group Pmmm (No. 47), 32 atoms in the conventional cell
Cell: a = 4.213 Å, b = 8.403 Å, c = 8.418 Å
Na ×1 at 0.5000 0.5000 0.0000
Mg ×1 at 0.5000 0.0000 0.5000
Mg ×1 at 0.5000 0.5000 0.5000
Mg ×2 at 0.0000 0.7415 0.0000
Mg ×2 at 0.0000 0.7478 0.5000
Mg ×2 at 0.0000 0.0000 0.7474
Mg ×2 at 0.0000 0.5000 0.7527
Mg ×4 at 0.5000 0.7446 0.7485
Fe ×1 at 0.5000 0.0000 0.0000
O ×2 at 0.5000 0.0000 0.7542
O ×2 at 0.5000 0.5000 0.7366
O ×4 at 0.0000 0.7519 0.7509
O ×1 at 0.0000 0.0000 0.0000
O ×1 at 0.0000 0.5000 0.0000
O ×1 at 0.0000 0.0000 0.5000
O ×1 at 0.0000 0.5000 0.5000
O ×2 at 0.5000 0.7693 0.0000
O ×2 at 0.5000 0.7551 0.5000
Volume 298.0 Å³ per formula unit, formation energy -9059 kJ/mol

NaMgFeO2
Space group P1 (No. 1), 5 atoms in the conventional cell
Cell: a = 3.187 Å, b = 3.189 Å, c = 8.515 Å, α = 89.25 °, β = 79.49 °, γ = 60.04 °
Na ×1 at 0.2250 0.1885 0.3697
Mg ×1 at 0.6298 0.9716 0.7616
Fe ×1 at 0.0577 0.8044 0.0808
O ×1 at 0.2431 0.6612 0.8475
O ×1 at 0.6777 0.4577 0.1902
Volume 73.4 Å³ per formula unit, formation energy -763 kJ/mol